## Crystal structures (calculated, ±0.05 eV/atom)

### MgSeO5
Space group C2/c (No. 15), 28 atoms in the conventional cell
Cell: a = 7.293 Å, b = 7.391 Å, c = 7.647 Å, β = 107.73 °
Mg ×4 at 0.7500 0.2500 0.0000
Se ×4 at 0.5000 0.4195 0.2500
O ×4 at 0.5000 0.8700 0.2500
O ×8 at 0.5204 0.2951 0.0817
O ×8 at 0.8064 0.0452 0.1794
Volume 98.2 Å³ per formula unit, formation energy −1.025 eV/atom

---

### CaFeAs2O7
Space group P2_1/c (No. 14), 44 atoms in the conventional cell
Cell: a = 7.438 Å, b = 8.967 Å, c = 9.416 Å, β = 111.64 °
Ca ×4 at 0.2591 0.0639 0.9225
Fe ×4 at 0.8044 0.9416 0.6904
As ×4 at 0.4229 0.7602 0.7367
As ×4 at 0.0221 0.7056 0.9589
O ×4 at 0.8689 0.7029 0.0508
O ×4 at 0.3387 0.5876 0.7319
O ×4 at 0.4397 0.8654 0.8861
O ×4 at 0.2529 0.8502 0.5777
O ×4 at 0.9792 0.9207 0.3219
O ×4 at 0.6276 0.7407 0.2039
O ×4 at 0.0236 0.6199 0.3988
Volume 145.9 Å³ per formula unit, formation energy −1.977 eV/atom

---

### EuRh2In8
Space group Pbam (No. 55), 44 atoms in the conventional cell
Cell: a = 13.751 Å, b = 15.991 Å, c = 4.328 Å
Eu ×4 at 0.6577 0.3195 0.5000
In ×4 at 0.5196 0.6335 0.0000
In ×4 at 0.8332 0.3771 0.0000
In ×4 at 0.5510 0.1839 0.0000
In ×2 at 0.0000 0.5000 0.0000
In ×4 at 0.7598 0.1776 0.0000
In ×4 at 0.8397 0.5443 0.5000
In ×4 at 0.6693 0.4877 0.0000
In ×4 at 0.6002 0.7536 0.5000
In ×2 at 0.5000 0.5000 0.5000
Rh ×4 at 0.6538 0.5964 0.5000
Rh ×4 at 0.9656 0.4055 0.5000
Volume 238.0 Å³ per formula unit, formation energy −0.485 eV/atom

---

### TiCuGeAs
Space group P4/nmm (No. 129), 8 atoms in the conventional cell, origin choice 2
Cell: a = 3.610 Å, c = 9.243 Å
Ti ×2 at 0.7500 0.7500 0.7774
Cu ×2 at 0.2500 0.7500 0.5000
Ge ×2 at 0.2500 0.7500 0.0000
As ×2 at 0.7500 0.7500 0.3119
Volume 60.2 Å³ per formula unit, formation energy −0.495 eV/atom

* * *

## Crystal structure (±0.03 eV per atom)

### Rb2KAlI6
Space group Fm-3m (No. 225), 40 atoms in the conventional cell
Cell: a = 11.932 Å
K ×4 at 0.5000 0.0000 0.5000
Rb ×8 at 0.2500 0.2500 0.2500
Al ×4 at 0.5000 0.0000 0.0000
I ×24 at 0.2284 0.0000 0.5000
Volume 424.7 Å³ per formula unit, formation energy -12.66 eV per formula unit